## Reactions of UO3 with oxides of the alkali metals (calculated, ±18 kJ/mol)

element  reaction                 energy per formula unit of product (kJ/mol)
Na       Na2O + 2 UO3 -> Na2U2O7  -338
K        K2O + 2 UO3 -> K2U2O7    -447
Rb       Rb2O + 2 UO3 -> Rb2U2O7  -452
Cs       Cs2O + 2 UO3 -> Cs2U2O7  -425


## Relaxed crystal structures (±0.04 eV per atom)

### Li3Ni2P3O12
Space group P-1 (No. 2), 40 atoms in the conventional cell
Cell: a = 4.653 Å, b = 4.723 Å, c = 18.383 Å, α = 92.09 °, β = 91.90 °, γ = 111.81 °
Li ×2 at 0.6665 0.2993 0.4070; neighbours 4 O at 1.87–2.15 Å
Li ×2 at 0.6760 0.3129 0.7453; neighbours 4 O at 1.90–2.14 Å
Li ×2 at 0.9988 0.9980 0.3308; neighbours 6 O at 1.95–2.28 Å
Ni ×2 at 0.9898 0.9890 0.1627; neighbours 6 O at 1.83–2.20 Å
Ni ×1 at 0.0000 0.0000 0.0000; neighbours 6 O at 1.85–2.14 Å
Ni ×1 at 0.0000 0.0000 0.5000; neighbours 6 O at 1.86–2.11 Å
P ×2 at 0.3488 0.6490 0.4211; neighbours 4 O at 1.49–1.58 Å
P ×2 at 0.3427 0.6492 0.0810; neighbours 4 O at 1.51–1.57 Å
P ×2 at 0.6481 0.3410 0.2409; neighbours 4 O at 1.49–1.58 Å
O ×2 at 0.2341 0.7503 0.1515; neighbours 1 P at 1.53 Å, 1 Ni at 1.89 Å, 1 Li at 1.99 Å
O ×2 at 0.7462 0.2373 0.3099; neighbours 1 P at 1.49 Å, 2 Li at 1.87–1.95 Å
O ×2 at 0.2375 0.7659 0.0138; neighbours 1 P at 1.51 Å, 1 Ni at 1.85 Å
O ×2 at 0.2439 0.3077 0.7589; neighbours 1 P at 1.54 Å, 2 Li at 2.03–2.14 Å, 1 Ni at 2.08 Å
O ×2 at 0.2503 0.7593 0.3533; neighbours 1 P at 1.49 Å, 2 Li at 1.90–1.95 Å
O ×2 at 0.2866 0.2337 0.5745; neighbours 1 P at 1.58 Å, 1 Ni at 1.88 Å, 2 Li at 2.15–2.28 Å
O ×2 at 0.7620 0.2379 0.5094; neighbours 1 P at 1.54 Å, 1 Ni at 1.86 Å, 1 Li at 1.97 Å
O ×2 at 0.7617 0.7010 0.5797; neighbours 1 P at 1.54 Å, 2 Li at 2.01–2.12 Å, 1 Ni at 2.11 Å
O ×2 at 0.7172 0.7764 0.7633; neighbours 1 P at 1.58 Å, 1 Ni at 1.89 Å, 2 Li at 2.14–2.26 Å
O ×2 at 0.2934 0.2310 0.9161; neighbours 1 P at 1.57 Å, 2 Ni at 1.91–2.14 Å
O ×2 at 0.2381 0.7712 0.8274; neighbours 1 P at 1.53 Å, 1 Ni at 1.83 Å
O ×2 at 0.2270 0.2920 0.0770; neighbours 1 P at 1.57 Å, 2 Ni at 1.92–2.20 Å
Volume 187.2 Å³ per formula unit, formation energy -42.93 eV per formula unit

### AgNpSeO5
Space group P-1 (No. 2), 32 atoms in the conventional cell
Cell: a = 7.098 Å, b = 8.342 Å, c = 8.350 Å, α = 89.35 °, β = 76.93 °, γ = 76.55 °
Np ×2 at 0.5032 0.2442 0.7428; neighbours 7 O at 1.86–2.49 Å
Np ×2 at 0.3843 0.2830 0.2645; neighbours 7 O at 1.87–2.45 Å
Ag ×2 at 0.8077 0.9735 0.9914; neighbours 5 O at 2.32–2.66 Å
Ag ×2 at 0.8867 0.9045 0.3978; neighbours 5 O at 2.32–2.65 Å
Se ×2 at 0.0943 0.6342 0.1154; neighbours 3 O at 1.67–1.71 Å
Se ×2 at 0.8481 0.2864 0.3494; neighbours 3 O at 1.69–1.71 Å
O ×2 at 0.4086 0.2967 0.0374; neighbours 2 Np at 1.87–2.42 Å
O ×2 at 0.1468 0.2529 0.8319; neighbours 1 Se at 1.71 Å, 2 Ag at 2.39–2.42 Å, 1 Np at 2.45 Å
O ×2 at 0.2014 0.7877 0.1555; neighbours 1 Se at 1.71 Å, 2 Ag at 2.32–2.65 Å, 1 Np at 2.39 Å
O ×2 at 0.3661 0.2624 0.4919; neighbours 2 Np at 1.88–2.49 Å, 1 Ag at 2.53 Å
O ×2 at 0.2157 0.8294 0.4851; neighbours 1 Se at 1.71 Å, 2 Ag at 2.32–2.54 Å, 1 Np at 2.39 Å
O ×2 at 0.8884 0.4804 0.7201; neighbours 1 Se at 1.67 Å, 1 Np at 2.40 Å
O ×2 at 0.5205 0.0172 0.7753; neighbours 2 Np at 1.89–2.44 Å, 1 Ag at 2.66 Å
O ×2 at 0.2577 0.7907 0.7854; neighbours 1 Se at 1.69 Å, 1 Np at 2.41 Å, 1 Ag at 2.61 Å
O ×2 at 0.0882 0.1805 0.2813; neighbours 1 Se at 1.70 Å, 1 Np at 2.42 Å, 1 Ag at 2.50 Å
O ×2 at 0.4918 0.4678 0.7198; neighbours 2 Np at 1.86–2.45 Å
Volume 117.0 Å³ per formula unit, formation energy -14.78 eV per formula unit